Relaxed crystal structures (computed, ±0.03 eV per atom)

Mn6O5F7
Space group P1 (No. 1), 18 atoms in the conventional cell
Cell: a = 4.566 Å, b = 5.621 Å, c = 7.765 Å, α = 87.73 °, β = 89.08 °, γ = 87.55 °
Mn ×1 at 0.5161 0.5087 0.0153; neighbours 3 O at 1.87–1.96 Å, 3 F at 1.95–2.14 Å
Mn ×1 at 0.5531 0.8270 0.6561; neighbours 3 O at 2.02–2.10 Å, 3 F at 2.13–2.37 Å
Mn ×1 at 0.4878 0.1645 0.3301; neighbours 2 O at 1.88–1.92 Å, 4 F at 1.97–2.07 Å
Mn ×1 at 0.9731 0.3373 0.6871; neighbours 2 O at 1.81–1.88 Å, 4 F at 1.96–2.15 Å
Mn ×1 at 0.9741 0.6594 0.3188; neighbours 3 O at 1.85–1.99 Å, 3 F at 2.04–2.23 Å
Mn ×1 at 0.9914 0.9872 0.9880; neighbours 2 O at 1.80–2.06 Å, 4 F at 1.87–2.20 Å
O ×1 at 0.8199 0.0569 0.7835; neighbours 3 Mn at 1.80–2.10 Å
O ×1 at 0.8077 0.6924 0.1031; neighbours 3 Mn at 1.85–2.06 Å
O ×1 at 0.7051 0.5299 0.7922; neighbours 3 Mn at 1.81–2.04 Å
O ×1 at 0.6946 0.8872 0.4107; neighbours 3 Mn at 1.88–2.02 Å
O ×1 at 0.3072 0.4542 0.2349; neighbours 3 Mn at 1.92–1.99 Å
F ×1 at 0.7703 0.3625 0.4416; neighbours 3 Mn at 1.97–2.13 Å
F ×1 at 0.7289 0.1922 0.1083; neighbours 3 Mn at 1.89–2.10 Å
F ×1 at 0.2740 0.1438 0.5673; neighbours 3 Mn at 1.96–2.24 Å
F ×1 at 0.2945 0.8053 0.8858; neighbours 3 Mn at 1.87–2.14 Å
F ×1 at 0.1498 0.6208 0.5585; neighbours 3 Mn at 2.04–2.37 Å
F ×1 at 0.2148 0.9665 0.2046; neighbours 3 Mn at 1.98–2.23 Å
F ×1 at 0.2376 0.3042 0.9140; neighbours 3 Mn at 1.95–2.20 Å
Volume 198.9 Å³ per formula unit, formation energy -43.20 eV per formula unit

Mn3O4F2
Space group P-1 (No. 2), 18 atoms in the conventional cell
Cell: a = 4.546 Å, b = 5.365 Å, c = 7.520 Å, α = 85.63 °, β = 86.63 °, γ = 86.72 °
Mn ×2 at 0.4776 0.1512 0.8246; neighbours 5 O at 1.83–1.91 Å, 1 F at 2.11 Å
Mn ×1 at 0.5000 0.5000 0.5000; neighbours 4 O at 1.93 Å, 2 F at 2.03 Å
Mn ×1 at 0.0000 0.0000 0.5000; neighbours 4 O at 1.87–2.03 Å, 2 F at 1.97 Å
Mn ×2 at 0.9824 0.3204 0.1622; neighbours 3 O at 1.88 Å, 3 F at 2.00–2.06 Å
O ×2 at 0.7962 0.0334 0.2663; neighbours 3 Mn at 1.83–2.03 Å
O ×2 at 0.6960 0.8730 0.9369; neighbours 3 Mn at 1.89–1.91 Å
O ×2 at 0.6882 0.1942 0.6026; neighbours 3 Mn at 1.87–1.93 Å
O ×2 at 0.6937 0.5395 0.2645; neighbours 3 Mn at 1.88–1.93 Å
F ×2 at 0.8144 0.6950 0.6014; neighbours 3 Mn at 1.97–2.05 Å
F ×2 at 0.7947 0.3760 0.9180; neighbours 3 Mn at 2.00–2.11 Å
Volume 91.1 Å³ per formula unit, formation energy -19.22 eV per formula unit

Mn2OF3
Space group Amm2 (No. 38), 60 atoms in the conventional cell
Cell: a = 15.118 Å, b = 6.990 Å, c = 6.758 Å
Mn ×4 at 0.7004 0.5000 0.4642; neighbours 1 O at 2.04 Å, 5 F at 2.06–2.20 Å
Mn ×4 at 0.8996 0.5000 0.5476; neighbours 1 O at 2.04 Å, 5 F at 2.06–2.20 Å
Mn ×2 at 0.5000 0.5000 0.4600; neighbours 1 O at 2.04 Å, 5 F at 2.06–2.24 Å
Mn ×4 at 0.5991 0.5000 0.9913; neighbours 2 O at 1.87 Å, 4 F at 1.98–2.10 Å
Mn ×2 at 0.0000 0.5000 0.0202; neighbours 2 O at 1.88 Å, 4 F at 1.99–2.11 Å
Mn ×4 at 0.7996 0.5000 0.0062; neighbours 2 O at 1.87 Å, 4 F at 2.03–2.16 Å
O ×4 at 0.6975 0.5000 0.1624; neighbours 3 Mn at 1.87–2.04 Å
O ×2 at 0.5000 0.5000 0.1577; neighbours 3 Mn at 1.87–2.04 Å
O ×4 at 0.0983 0.5000 0.8499; neighbours 3 Mn at 1.87–2.04 Å
F ×8 at 0.2002 0.7901 0.0063; neighbours 3 Mn at 2.03–2.12 Å
F ×4 at 0.0000 0.8009 0.0344; neighbours 3 Mn at 2.06–2.11 Å
F ×8 at 0.5999 0.8006 0.9774; neighbours 3 Mn at 2.06–2.10 Å
F ×4 at 0.0957 0.5000 0.2221; neighbours 3 Mn at 1.99–2.20 Å
F ×4 at 0.6944 0.5000 0.7897; neighbours 3 Mn at 1.98–2.20 Å
F ×2 at 0.5000 0.5000 0.7917; neighbours 3 Mn at 2.02–2.24 Å
Volume 71.4 Å³ per formula unit, formation energy -15.68 eV per formula unit

MnOF
Space group P1 (No. 1), 24 atoms in the conventional cell
Cell: a = 4.462 Å, b = 5.598 Å, c = 10.096 Å, α = 88.87 °, β = 89.14 °, γ = 88.45 °
Mn ×1 at 0.9963 0.8451 0.3867; neighbours 3 O at 1.90–2.00 Å, 3 F at 1.95–2.09 Å
Mn ×1 at 0.0019 0.1374 0.6291; neighbours 2 O at 1.88–1.90 Å, 4 F at 1.98–2.03 Å
Mn ×1 at 0.0344 0.8299 0.8922; neighbours 3 O at 1.83–2.06 Å, 3 F at 2.00–2.22 Å
Mn ×1 at 0.0130 0.1597 0.1352; neighbours 3 O at 1.89–1.95 Å, 3 F at 2.03–2.14 Å
Mn ×1 at 0.5123 0.6593 0.1178; neighbours 3 O at 1.84–1.95 Å, 3 F at 1.93–2.15 Å
Mn ×1 at 0.5070 0.6401 0.6163; neighbours 4 O at 1.89–1.98 Å, 2 F at 2.17–2.21 Å
Mn ×1 at 0.5358 0.3794 0.8612; neighbours 3 O at 1.82–2.09 Å, 3 F at 1.96–2.20 Å
Mn ×1 at 0.5003 0.3466 0.3620; neighbours 3 O at 1.88–1.99 Å, 3 F at 1.97–2.11 Å
O ×1 at 0.2067 0.8752 0.5473; neighbours 3 Mn at 1.90–1.98 Å
O ×1 at 0.2328 0.8978 0.0492; neighbours 3 Mn at 1.88–1.95 Å
O ×1 at 0.2096 0.1160 0.2987; neighbours 3 Mn at 1.89–2.00 Å
O ×1 at 0.2951 0.6011 0.7784; neighbours 3 Mn at 1.82–2.06 Å
O ×1 at 0.7485 0.6409 0.9671; neighbours 3 Mn at 1.83–2.09 Å
O ×1 at 0.7484 0.3791 0.6982; neighbours 3 Mn at 1.88–1.97 Å
O ×1 at 0.7093 0.6098 0.4486; neighbours 3 Mn at 1.91–1.99 Å
O ×1 at 0.7159 0.3841 0.2022; neighbours 3 Mn at 1.88–1.95 Å
F ×1 at 0.2443 0.0947 0.7964; neighbours 3 Mn at 2.00–2.20 Å
F ×1 at 0.2461 0.3694 0.5227; neighbours 3 Mn at 1.97–2.17 Å
F ×1 at 0.2395 0.6162 0.2667; neighbours 3 Mn at 1.93–2.11 Å
F ×1 at 0.2700 0.3908 0.0181; neighbours 3 Mn at 1.97–2.15 Å
F ×1 at 0.7784 0.8836 0.7323; neighbours 3 Mn at 2.00–2.21 Å
F ×1 at 0.7785 0.1490 0.9645; neighbours 3 Mn at 1.96–2.22 Å
F ×1 at 0.7500 0.8901 0.2300; neighbours 3 Mn at 1.95–2.14 Å
F ×1 at 0.7256 0.1047 0.4791; neighbours 3 Mn at 1.98–2.09 Å
Volume 31.5 Å³ per formula unit, formation energy -6.93 eV per formula unit

Mn6OF11
Space group P2_1 (No. 4), 36 atoms in the conventional cell
Cell: a = 5.744 Å, b = 4.867 Å, c = 15.912 Å, β = 90.58 °
Mn ×2 at 0.4172 0.5171 0.5825; neighbours 6 F at 2.06–2.17 Å
Mn ×2 at 0.0772 0.5276 0.4123; neighbours 6 F at 2.07–2.15 Å
Mn ×2 at 0.4486 0.4780 0.2463; neighbours 1 O at 2.03 Å, 5 F at 2.07–2.48 Å
Mn ×2 at 0.4137 0.4979 0.9142; neighbours 5 F at 2.07–2.23 Å, 1 O at 2.09 Å
Mn ×2 at 0.1012 0.5095 0.7537; neighbours 1 O at 1.77 Å, 5 F at 1.97–2.10 Å
Mn ×2 at 0.0826 0.4766 0.0854; neighbours 6 F at 2.05–2.15 Å
O ×2 at 0.3230 0.7061 0.8037; neighbours 3 Mn at 1.77–2.09 Å
F ×2 at 0.3506 0.7544 0.4738; neighbours 3 Mn at 2.06–2.15 Å
F ×2 at 0.3698 0.7019 0.1389; neighbours 3 Mn at 2.07–2.15 Å
F ×2 at 0.1257 0.7624 0.3003; neighbours 3 Mn at 1.97–2.48 Å
F ×2 at 0.1336 0.7295 0.6439; neighbours 3 Mn at 2.06–2.17 Å
F ×2 at 0.1386 0.7124 0.9766; neighbours 3 Mn at 2.05–2.15 Å
F ×2 at 0.6498 0.7739 0.3098; neighbours 3 Mn at 2.10–2.12 Å
F ×2 at 0.8578 0.7905 0.4762; neighbours 3 Mn at 2.07–2.15 Å
F ×2 at 0.6365 0.8032 0.6377; neighbours 3 Mn at 2.07–2.13 Å
F ×2 at 0.8456 0.7474 0.8026; neighbours 3 Mn at 2.03–2.17 Å
F ×2 at 0.6453 0.7537 0.9762; neighbours 3 Mn at 2.07–2.15 Å
F ×2 at 0.8729 0.7579 0.1460; neighbours 3 Mn at 2.02–2.23 Å
Volume 222.4 Å³ per formula unit, formation energy -51.35 eV per formula unit

Mn6O7F5
Space group P1 (No. 1), 18 atoms in the conventional cell
Cell: a = 4.661 Å, b = 5.519 Å, c = 7.549 Å, α = 84.02 °, β = 86.02 °, γ = 84.91 °
Mn ×1 at 0.5204 0.5023 0.0070; neighbours 4 O at 1.88–2.14 Å, 2 F at 2.00–2.22 Å
Mn ×1 at 0.5282 0.8421 0.6614; neighbours 4 O at 1.87–2.15 Å, 2 F at 2.00–2.41 Å
Mn ×1 at 0.4918 0.1645 0.3357; neighbours 4 O at 1.91–1.93 Å, 2 F at 2.09–2.13 Å
Mn ×1 at 0.9898 0.3192 0.6719; neighbours 3 O at 1.90 Å, 3 F at 1.97–2.11 Å
Mn ×1 at 0.9912 0.6626 0.3209; neighbours 3 O at 1.89–1.92 Å, 3 F at 2.00–2.11 Å
Mn ×1 at 0.9690 0.0055 0.0015; neighbours 3 O at 1.78 Å, 3 F at 1.94–2.00 Å
O ×1 at 0.8176 0.0415 0.7886; neighbours 3 Mn at 1.79–2.15 Å
O ×1 at 0.8218 0.7296 0.0948; neighbours 3 Mn at 1.78–2.14 Å
O ×1 at 0.7055 0.2078 0.1079; neighbours 3 Mn at 1.79–1.93 Å
O ×1 at 0.6925 0.5343 0.7694; neighbours 3 Mn at 1.90–1.92 Å
O ×1 at 0.6942 0.8656 0.4286; neighbours 3 Mn at 1.87–1.92 Å
O ×1 at 0.3031 0.1222 0.5681; neighbours 3 Mn at 1.89–1.91 Å
O ×1 at 0.3124 0.4702 0.2312; neighbours 3 Mn at 1.89–1.93 Å
F ×1 at 0.8026 0.3594 0.4325; neighbours 3 Mn at 2.04–2.09 Å
F ×1 at 0.3029 0.8043 0.8973; neighbours 3 Mn at 2.00 Å
F ×1 at 0.1683 0.6116 0.5578; neighbours 3 Mn at 1.97–2.41 Å
F ×1 at 0.1942 0.9747 0.2108; neighbours 3 Mn at 1.94–2.13 Å
F ×1 at 0.1947 0.2826 0.9147; neighbours 3 Mn at 1.96–2.22 Å
Volume 192.0 Å³ per formula unit, formation energy -40.39 eV per formula unit